Relaxed crystal structure (calculated, from a machine-learned potential, ±0.7 kcal/mol per atom)

### Li4Co3TiO8
Space group P1 (No. 1), 16 atoms in the conventional cell
Cell: a = 4.982 Å, b = 5.505 Å, c = 6.360 Å, α = 89.76 °, β = 89.72 °, γ = 89.80 °
Li ×1; neighbours 4 O at 1.95–2.00 Å
Li ×1; neighbours 4 O at 1.90–2.00 Å
Li ×1; neighbours 4 O at 1.95–2.02 Å
Li ×1; neighbours 4 O at 1.93–2.00 Å
Ti ×1; neighbours 4 O at 1.80–1.84 Å
Co ×1; neighbours 4 O at 1.80–1.95 Å
Co ×1; neighbours 4 O at 1.93–1.97 Å
Co ×1; neighbours 4 O at 1.81–1.92 Å
O ×1; neighbours 1 Ti at 1.83 Å, 1 Co at 1.95 Å, 2 Li at 1.99 Å
O ×1; neighbours 1 Ti at 1.81 Å, 2 Li at 1.96–1.98 Å, 1 Co at 1.97 Å
O ×1; neighbours 2 Co at 1.80–1.92 Å, 2 Li at 1.96–1.99 Å
O ×1; neighbours 2 Co at 1.81–1.93 Å, 2 Li at 1.95 Å
O ×1; neighbours 2 Co at 1.81–1.93 Å, 2 Li at 1.90–1.93 Å
O ×1; neighbours 1 Ti at 1.80 Å, 2 Li at 1.95–1.97 Å, 1 Co at 1.97 Å
O ×1; neighbours 2 Co at 1.80–1.90 Å, 2 Li at 1.99 Å
O ×1; neighbours 1 Ti at 1.84 Å, 1 Co at 1.95 Å, 2 Li at 2.00–2.02 Å
Volume 174.4 Å³ per formula unit, formation energy -732 kcal/mol